Crystal structures (calculated, from a machine-learned potential, ±0.05 eV per atom)

### YbCo5P3
Space group Pnma (No. 62), 36 atoms in the conventional cell
Cell: a = 11.699 Å, b = 3.608 Å, c = 10.232 Å
Yb ×4 at 0.2042 0.7500 0.0834; neighbours 6 P at 2.75–2.82 Å, 12 Co at 2.88–3.61 Å, 2 Yb at 3.61 Å
Co ×4 at 0.4898 0.7500 0.2160; neighbours 5 P at 2.22–2.57 Å, 8 Co at 2.64–2.75 Å, 2 Yb at 3.24–3.61 Å
Co ×4 at 0.9876 0.7500 0.9075; neighbours 4 P at 2.27–2.31 Å, 5 Co at 2.57–2.68 Å, 3 Yb at 2.88–3.11 Å
Co ×4 at 0.6765 0.7500 0.7200; neighbours 4 P at 2.16–2.32 Å, 5 Co at 2.55–2.73 Å, 3 Yb at 3.04–3.12 Å
Co ×4 at 0.1980 0.7500 0.3826; neighbours 4 P at 2.25–2.29 Å, 5 Co at 2.51–2.64 Å, 3 Yb at 2.96–3.06 Å
Co ×4 at 0.4322 0.7500 0.9664; neighbours 4 P at 2.15–2.22 Å, 7 Co at 2.50–2.75 Å, 1 Yb at 2.92 Å
P ×4 at 0.6132 0.7500 0.9183; neighbours 7 Co at 2.16–2.57 Å, 2 Yb at 2.80 Å
P ×4 at 0.3698 0.7500 0.7683; neighbours 7 Co at 2.15–2.44 Å, 2 Yb at 2.75 Å
P ×4 at 0.8896 0.7500 0.0994; neighbours 7 Co at 2.22–2.32 Å, 2 Yb at 2.82 Å
Volume 108.0 Å³ per formula unit, formation energy -7.14 eV per formula unit

### YbCo4P12
Space group Im-3 (No. 204), 34 atoms in the conventional cell
Cell: a = 7.753 Å
Yb ×2 at 0.5000 0.5000 0.5000; neighbours 12 P at 2.97 Å, 8 Co at 3.36 Å
Co ×8 at 0.7500 0.2500 0.7500; neighbours 6 P at 2.24 Å, 2 Yb at 3.36 Å
P ×24 at 0.3535 0.0000 0.1470; neighbours 2 Co at 2.24 Å, 2 P at 2.27 Å, 1 Yb at 2.97 Å
Volume 233.0 Å³ per formula unit, formation energy -9.83 eV per formula unit
Same arrangement of atoms: LaPt4Ge12, CeRu4Sb12, PrOs4P12, CeRu4P12

Crystal structures (±6 kJ/mol per atom)

Zr2CoP
Space group P2_1/m (No. 11), 8 atoms in the conventional cell
Cell: a = 5.220 Å, b = 3.639 Å, c = 7.407 Å, β = 110.30 °
Zr ×2 at 0.7760 0.2500 0.0653
Zr ×2 at 0.2919 0.2500 0.5793
Co ×2 at 0.3573 0.2500 0.2100
P ×2 at 0.8593 0.2500 0.7107
Volume 66.0 Å³ per formula unit, formation energy −392 kJ/mol

---

PaCo3
Space group Pm-3m (No. 221), 4 atoms in the conventional cell
Cell: a = 3.809 Å
Pa ×1 at 0.5000 0.5000 0.5000
Co ×3 at 0.0000 0.5000 0.0000
Volume 55.3 Å³ per formula unit, formation energy −109 kJ/mol

---

Pr12Co6Pb
Space group Im-3 (No. 204), 38 atoms in the conventional cell
Cell: a = 9.924 Å
Pr ×24 at 0.5000 0.6941 0.8037
Co ×12 at 0.6147 0.5000 0.0000
Pb ×2 at 0.5000 0.5000 0.5000
Volume 488.7 Å³ per formula unit, formation energy −357 kJ/mol

---

Sm12Co6Pb
Space group Im-3 (No. 204), 38 atoms in the conventional cell
Cell: a = 9.766 Å
Sm ×24 at 0.6979 0.8060 0.0000
Co ×12 at 0.5000 0.0000 0.8849
Pb ×2 at 0.0000 0.0000 0.0000
Volume 465.8 Å³ per formula unit, formation energy −393 kJ/mol

---

CoPd3
Space group P6_3/mmc (No. 194), 8 atoms in the conventional cell
Cell: a = 5.408 Å, c = 4.401 Å
Co ×2 at 0.6667 0.3333 0.2500
Pd ×6 at 0.3376 0.1688 0.7500
Volume 55.7 Å³ per formula unit, formation energy −10 kJ/mol

---

Co2Pd
Space group P-3m1 (No. 164), 3 atoms in the conventional cell
Cell: a = 2.612 Å, c = 6.250 Å
Co ×2 at 0.3333 0.6667 0.1529
Pd ×1 at 0.0000 0.0000 0.5000
Volume 36.9 Å³ per formula unit, formation energy 9 kJ/mol